Relaxed crystal structure (computed, ±3 kJ/mol per atom)

### Li2Sn4P4O15
Space group Cc (No. 9), 200 atoms in the conventional cell
Cell: a = 10.037 Å, b = 15.616 Å, c = 20.139 Å, β = 93.59 °
Li ×4 at 0.2438 0.7997 0.2514
Li ×4 at 0.5145 0.1151 0.1217
Li ×4 at 0.5062 0.0560 0.4150
Li ×4 at 0.8033 0.8192 0.2344
Sn ×4 at 0.8490 0.9725 0.4247
Sn ×4 at 0.6380 0.7967 0.0547
Sn ×4 at 0.2521 0.1798 0.5225
Sn ×4 at 0.5288 0.7486 0.2462
Sn ×4 at 0.4033 0.0517 0.2701
Sn ×4 at 0.9757 0.0187 0.2518
Sn ×4 at 0.3574 0.7379 0.4190
Sn ×4 at 0.1025 0.0607 0.0603
P ×4 at 0.8069 0.1145 0.1200
P ×4 at 0.8605 0.9368 0.1162
P ×4 at 0.7090 0.1145 0.3270
P ×4 at 0.6020 0.8758 0.3516
P ×4 at 0.4165 0.9160 0.1416
P ×4 at 0.2697 0.1741 0.1580
P ×4 at 0.1472 0.8956 0.3691
P ×4 at 0.1986 0.0770 0.4084
O ×4 at 0.8544 0.1082 0.1933
O ×4 at 0.8122 0.0376 0.3257
O ×4 at 0.7684 0.0173 0.0973
O ×4 at 0.6809 0.1644 0.1083
O ×4 at 0.8126 0.8677 0.0684
O ×4 at 0.6625 0.1162 0.3976
O ×4 at 0.7201 0.8680 0.4036
O ×4 at 0.6815 0.7583 0.1570
O ×4 at 0.5994 0.1066 0.2721
O ×4 at 0.6529 0.8535 0.2820
O ×4 at 0.1878 0.8890 0.2993
O ×4 at 0.4213 0.6406 0.0776
O ×4 at 0.5042 0.4623 0.1071
O ×4 at 0.5342 0.8927 0.1006
O ×4 at 0.4456 0.0050 0.1720
O ×4 at 0.5394 0.9631 0.3557
O ×4 at 0.4943 0.8054 0.3586
O ×4 at 0.4967 0.4115 0.3702
O ×4 at 0.1147 0.0960 0.4687
O ×4 at 0.8493 0.9170 0.1895
O ×4 at 0.3952 0.8471 0.1958
O ×4 at 0.3550 0.1810 0.2234
O ×4 at 0.7886 0.1992 0.3177
O ×4 at 0.2899 0.9203 0.0937
O ×4 at 0.3486 0.1716 0.0970
O ×4 at 0.1936 0.8220 0.4139
O ×4 at 0.3389 0.1104 0.4317
O ×4 at 0.2207 0.9759 0.4054
O ×4 at 0.1721 0.0976 0.1592
O ×4 at 0.1368 0.1092 0.3443
Volume 393.8 Å³ per formula unit, formation energy -5218 kJ/mol